## Crystal structure (calculated, ±0.03 eV/atom)

Li2FeF5
Space group C2/c (No. 15), 32 atoms in the conventional cell
Cell: a = 9.935 Å, b = 5.023 Å, c = 7.095 Å, β = 111.57 °
Li ×8 at 0.8624 0.5191 0.7676
Fe ×4 at 0.0000 0.0000 0.0000
F ×8 at 0.9180 0.6760 0.5488
F ×8 at 0.8156 0.8532 0.8530
F ×4 at 0.0000 0.1764 0.7500
Volume 82.3 Å³ per formula unit, formation energy −2.900 eV/atom